## Lowest-energy products of mixtures of solids, 0 K (calculated)

AgBr + GaBr3: no products of lower energy found
PrI3 + TaI5: no products of lower energy found
PrF3 + Cu: no products of lower energy found
WF6 + 3 Sr = W + 3 SrF2   -1901 ± 19 kJ/mol
Ga2O3 + Ag: no products of lower energy found
8 In2Te3 + 9 Cr = 3 Cr3Te4 + 4 In4Te3   -115 ± 150 kJ/mol
MgSe + Sn: no products of lower energy found
PmI3 + SnI2: no products of lower energy found
3 Re2O7 + 14 Pm = 6 Re + 7 Pm2O3   -8981 ± 80 kJ/mol
3 YbBr3 + 2 Gd = Gd2Br3 + 3 YbBr2   -517 ± 30 kJ/mol